MgMAu, M = La, Nd, Sm, Gd, Tb, Dy and Er, space group P-62m (No. 189) (computed, from a machine-learned potential, ±1.2 kcal/mol per atom)

compound  a (Å)  c (Å)  M–Au distance (Å)  energy of formation (kcal/mol)
MgLaAu    7.817  4.196  3.15               -43
MgNdAu    7.677  4.122  3.10               -45
MgSmAu    7.580  4.149  3.09               -45
MgGdAu    7.562  4.095  3.07               -46
MgTbAu    7.513  4.095  3.05               -46
MgDyAu    7.490  4.087  3.05               -46
MgErAu    7.450  4.061  3.03               -47


MgRh2X, X = Si, Ge and Pb, space group Fm-3m (No. 225) (±0.05 eV per atom)

| compound | a (Å) | volume per formula unit (Å³) | X–Rh distance (Å) | formation energy (eV per formula unit) |
| --- | --- | --- | --- | --- |
| MgRh2Si | 5.930 | 52.1 | 2.57 | -3.03 |
| MgRh2Ge | 6.022 | 54.6 | 2.61 | -2.59 |
| MgRh2Pb | 6.332 | 63.5 | 2.74 | -1.53 |